## Relaxed crystal structures (calculated, ±1.5 kcal/mol per atom)

La5Ru3Al2
Space group I2_13 (No. 199), 40 atoms in the conventional cell
Cell: a = 9.924 Å
La ×12 at 0.1894 0.5000 0.2500; neighbours 5 Ru at 2.80–4.24 Å, 4 Al at 3.29–3.37 Å, 10 La at 3.73–5.11 Å
La ×8 at 0.3574 0.1426 0.8574; neighbours 6 Ru at 2.97–4.15 Å, 1 Al at 3.21 Å, 9 La at 3.54–3.74 Å
Al ×8 at 0.4558 0.4558 0.4558; neighbours 3 Ru at 2.63 Å, 7 La at 3.21–3.37 Å
Ru ×12 at 0.6167 0.5000 0.2500; neighbours 2 Al at 2.63 Å, 9 La at 2.80–4.24 Å
Volume 244.4 Å³ per formula unit, formation energy -83 kcal/mol

La9Al5S21
Space group R3 (No. 146), 210 atoms in the conventional cell
Cell: a = 17.535 Å, c = 18.027 Å
La ×9 at 0.2984 0.4633 0.5824; neighbours 8 S at 2.87–3.58 Å
La ×9 at 0.9685 0.7945 0.2505; neighbours 8 S at 2.85–3.22 Å
La ×9 at 0.9748 0.8029 0.5748; neighbours 8 S at 2.88–3.69 Å
La ×9 at 0.0310 0.2026 0.4096; neighbours 8 S at 2.84–3.75 Å
La ×9 at 0.0300 0.2039 0.7538; neighbours 8 S at 2.86–3.22 Å
La ×9 at 0.6988 0.5346 0.4107; neighbours 8 S at 2.88–3.57 Å
Al ×9 at 0.0037 0.6659 0.3874; neighbours 4 S at 2.20–2.25 Å
Al ×9 at 0.6731 0.6699 0.5540; neighbours 4 S at 2.20–2.25 Å
Al ×3 at 0.0000 0.0000 0.8521; neighbours 6 S at 2.42–2.48 Å
Al ×3 at 0.0000 0.0000 0.1642; neighbours 6 S at 2.34–2.60 Å
Al ×3 at 0.0000 0.0000 0.6682; neighbours 6 S at 2.34–2.61 Å
Al ×3 at 0.0000 0.0000 0.3485; neighbours 6 S at 2.41–2.50 Å
S ×9 at 0.0036 0.6679 0.5095; neighbours 1 Al at 2.20 Å, 3 La at 2.90–2.92 Å
S ×9 at 0.6663 0.6665 0.3427; neighbours 1 Al at 2.20 Å, 3 La at 2.88–2.93 Å
S ×9 at 0.9801 0.8721 0.4149; neighbours 1 Al at 2.41 Å, 4 La at 2.90–3.22 Å
S ×9 at 0.9831 0.8821 0.7657; neighbours 2 Al at 2.48–2.61 Å, 4 La at 2.91–3.69 Å
S ×9 at 0.6482 0.2080 0.4354; neighbours 1 Al at 2.34 Å, 4 La at 2.88–3.58 Å
S ×9 at 0.0181 0.1182 0.2608; neighbours 2 Al at 2.50–2.60 Å, 4 La at 2.93–3.57 Å
S ×9 at 0.0144 0.1231 0.6055; neighbours 1 Al at 2.34 Å, 4 La at 2.88–3.75 Å
S ×9 at 0.3551 0.7962 0.5851; neighbours 1 Al at 2.42 Å, 4 La at 2.89–3.22 Å
S ×9 at 0.1107 0.7909 0.3370; neighbours 1 Al at 2.24 Å, 3 La at 2.88–3.04 Å
S ×9 at 0.1081 0.7974 0.6742; neighbours 1 Al at 2.23 Å, 3 La at 2.87–3.01 Å
S ×9 at 0.7669 0.1256 0.3402; neighbours 1 Al at 2.25 Å, 3 La at 2.85–2.97 Å
S ×9 at 0.5678 0.5413 0.5077; neighbours 1 Al at 2.24 Å, 3 La at 2.86–3.02 Å
S ×9 at 0.8918 0.2021 0.5028; neighbours 1 Al at 2.24 Å, 3 La at 2.91–3.01 Å
S ×9 at 0.2219 0.8754 0.5076; neighbours 1 Al at 2.25 Å, 3 La at 2.84–3.01 Å
Volume 800.1 Å³ per formula unit, formation energy -1707 kcal/mol

La3ScAl8
Space group R3m (No. 160), 36 atoms in the conventional cell
Cell: a = 5.647 Å, c = 27.766 Å
La ×3 at 0.0000 0.0000 0.6255; neighbours 12 Al at 3.31–3.36 Å, 4 La at 3.46–3.50 Å
La ×3 at 0.6667 0.3333 0.3339; neighbours 12 Al at 3.31–3.39 Å, 1 Sc at 3.45 Å, 3 La at 3.46 Å
La ×3 at 0.0000 0.0000 0.4996; neighbours 12 Al at 3.26–3.31 Å, 3 Sc at 3.46 Å, 1 La at 3.50 Å
Sc ×3 at 0.6667 0.3333 0.4581; neighbours 12 Al at 3.27–3.31 Å, 4 La at 3.45 Å
Al ×9 at 0.1664 0.8336 0.3980; neighbours 6 Al at 2.77–2.86 Å, 4 La at 3.26–3.36 Å, 2 Sc at 3.28 Å
Al ×9 at 0.5010 0.4990 0.5603; neighbours 6 Al at 2.80–2.89 Å, 1 Sc at 3.27 Å, 5 La at 3.29–3.39 Å
Al ×3 at 0.3333 0.6667 0.4787; neighbours 6 Al at 2.77–2.80 Å, 3 Sc at 3.31 Å, 3 La at 3.31 Å
Al ×3 at 0.6667 0.3333 0.6465; neighbours 6 Al at 2.86–2.89 Å, 6 La at 3.31 Å
Volume 255.6 Å³ per formula unit, formation energy -138 kcal/mol

La9Al5Se21
Space group R3 (No. 146), 210 atoms in the conventional cell
Cell: a = 18.135 Å, c = 19.043 Å
La ×9 at 0.1316 0.6354 0.7519; neighbours 8 Se at 2.99–3.81 Å
La ×9 at 0.4632 0.3066 0.0818; neighbours 8 Se at 2.96–3.40 Å
La ×9 at 0.4721 0.3143 0.7602; neighbours 9 Se at 3.00–4.00 Å
La ×9 at 0.8672 0.3599 0.9248; neighbours 8 Se at 2.96–4.00 Å
La ×9 at 0.8686 0.3583 0.5788; neighbours 8 Se at 2.97–3.40 Å
La ×9 at 0.1996 0.0278 0.9238; neighbours 8 Se at 3.00–3.81 Å
Al ×9 at 0.3320 0.3370 0.9477; neighbours 4 Se at 2.34–2.39 Å
Al ×9 at 0.3370 0.0072 0.7811; neighbours 4 Se at 2.34–2.39 Å
Al ×3 at 0.6667 0.3333 0.4797; neighbours 6 Se at 2.58–2.61 Å
Al ×3 at 0.6667 0.3333 0.1689; neighbours 6 Se at 2.46–2.79 Å
Al ×3 at 0.6667 0.3333 0.6647; neighbours 6 Se at 2.45–2.80 Å
Al ×3 at 0.6667 0.3333 0.9833; neighbours 6 Se at 2.56–2.63 Å
Se ×9 at 0.3333 0.3362 0.8249; neighbours 1 Al at 2.34 Å, 3 La at 3.00–3.02 Å
Se ×9 at 0.3331 0.9989 0.9917; neighbours 1 Al at 2.34 Å, 3 La at 2.98–3.03 Å
Se ×9 at 0.4585 0.4491 0.9978; neighbours 1 Al at 2.37 Å, 3 La at 3.01–3.23 Å
Se ×9 at 0.4668 0.4468 0.6600; neighbours 1 Al at 2.36 Å, 3 La at 2.99–3.18 Å
Se ×9 at 0.7947 0.1043 0.9946; neighbours 1 Al at 2.39 Å, 3 La at 2.96–3.12 Å
Se ×9 at 0.2061 0.8973 0.8268; neighbours 1 Al at 2.37 Å, 3 La at 2.97–3.20 Å
Se ×9 at 0.8663 0.2204 0.8320; neighbours 1 Al at 2.37 Å, 3 La at 3.03–3.19 Å
Se ×9 at 0.5401 0.5492 0.8267; neighbours 1 Al at 2.39 Å, 4 La at 2.96–4.00 Å
Se ×9 at 0.5370 0.3163 0.9160; neighbours 1 Al at 2.56 Å, 4 La at 3.01–3.40 Å
Se ×9 at 0.5471 0.3192 0.5648; neighbours 2 Al at 2.61–2.80 Å, 4 La at 3.01–3.95 Å
Se ×9 at 0.8729 0.9842 0.8959; neighbours 1 Al at 2.46 Å, 4 La at 3.00–3.81 Å
Se ×9 at 0.7866 0.3488 0.0698; neighbours 2 Al at 2.63–2.79 Å, 4 La at 3.03–3.81 Å
Se ×9 at 0.7909 0.3441 0.7258; neighbours 1 Al at 2.45 Å, 4 La at 3.01–4.00 Å
Se ×9 at 0.4651 0.6860 0.7458; neighbours 1 Al at 2.58 Å, 4 La at 2.99–3.40 Å
Volume 904.0 Å³ per formula unit, formation energy -1523 kcal/mol

La3Al4Si6
Space group P-3m1 (No. 164), 13 atoms in the conventional cell
Cell: a = 4.176 Å, c = 18.385 Å
La ×2 at 0.0000 0.0000 0.6127; neighbours 9 Si at 3.13–3.22 Å, 3 Al at 3.58 Å, 7 La at 4.14–4.18 Å
La ×1 at 0.0000 0.0000 0.0000; neighbours 6 Si at 3.08 Å, 6 Al at 3.53 Å, 6 La at 4.18 Å
Al ×2 at 0.3333 0.6667 0.2431; neighbours 4 Si at 2.50–2.55 Å, 3 La at 3.58 Å
Al ×2 at 0.3333 0.6667 0.8599; neighbours 4 Si at 2.50–2.55 Å, 3 La at 3.53 Å
Si ×2 at 0.3333 0.6667 0.1043; neighbours 4 Al at 2.50–2.55 Å, 3 La at 3.08 Å
Si ×2 at 0.3333 0.6667 0.4968; neighbours 3 Si at 2.41 Å, 6 La at 3.14–3.22 Å
Si ×2 at 0.3333 0.6667 0.7213; neighbours 4 Al at 2.50–2.55 Å, 3 La at 3.13 Å
Volume 277.7 Å³ per formula unit, formation energy -153 kcal/mol

LaAl2Si2
Space group P-3m1 (No. 164), 5 atoms in the conventional cell
Cell: a = 4.211 Å, c = 6.985 Å
La ×1 at 0.0000 0.0000 0.0000; neighbours 6 Si at 3.09 Å, 6 Al at 3.51 Å, 6 La at 4.21 Å
Al ×2 at 0.3333 0.6667 0.6369; neighbours 4 Si at 2.51–2.54 Å, 3 La at 3.51 Å
Si ×2 at 0.3333 0.6667 0.2733; neighbours 4 Al at 2.51–2.54 Å, 3 La at 3.09 Å
Volume 107.3 Å³ per formula unit, formation energy -52 kcal/mol

La2Al3Sn
Space group Pmm2 (No. 25), 6 atoms in the conventional cell
Cell: a = 4.395 Å, b = 4.477 Å, c = 7.764 Å
La ×1 at 0.0000 0.0000 0.9982; neighbours 10 Al at 3.32–3.40 Å, 2 Sn at 3.42 Å, 8 La at 4.39–4.51 Å
La ×1 at 0.0000 0.5000 0.5027; neighbours 8 Al at 3.36–3.48 Å, 4 Sn at 3.39 Å, 8 La at 4.39–4.51 Å
Al ×1 at 0.5000 0.5000 0.8299; neighbours 3 Al at 2.53 Å, 6 La at 3.36–3.40 Å
Al ×1 at 0.5000 0.5000 0.1553; neighbours 1 Al at 2.53 Å, 2 Sn at 2.64 Å, 6 La at 3.37–3.48 Å
Al ×1 at 0.5000 0.0000 0.6774; neighbours 2 Al at 2.53 Å, 1 Sn at 2.65 Å, 6 La at 3.32–3.42 Å
Sn ×1 at 0.5000 0.0000 0.3364; neighbours 3 Al at 2.64 Å, 6 La at 3.39–3.42 Å
Volume 152.7 Å³ per formula unit, formation energy -90 kcal/mol

LaU3Al8
Space group R3m (No. 160), 36 atoms in the conventional cell
Cell: a = 5.580 Å, c = 26.642 Å
La ×3 at 0.3333 0.6667 0.7910; neighbours 12 Al at 3.27 Å, 4 U at 3.34–3.57 Å
U ×3 at 0.6667 0.3333 0.9464; neighbours 4 U at 2.60–3.51 Å, 12 Al at 3.08–3.42 Å
U ×3 at 0.0000 0.0000 0.9991; neighbours 12 Al at 3.14–3.27 Å, 1 La at 3.34 Å, 3 U at 3.51 Å
U ×3 at 0.6667 0.3333 0.8489; neighbours 1 U at 2.60 Å, 12 Al at 3.08–3.64 Å, 3 La at 3.57 Å
Al ×9 at 0.8344 0.6688 0.7267; neighbours 6 Al at 2.71–2.81 Å, 4 U at 3.23–3.64 Å, 2 La at 3.27 Å
Al ×9 at 0.1652 0.3304 0.8974; neighbours 6 Al at 2.71–2.81 Å, 5 U at 3.08–3.14 Å, 1 La at 3.27 Å
Al ×3 at 0.0000 0.0000 0.8132; neighbours 6 Al at 2.75–2.81 Å, 3 La at 3.28 Å, 3 U at 3.36 Å
Al ×3 at 0.3333 0.6667 0.9787; neighbours 6 Al at 2.71 Å, 6 U at 3.27–3.33 Å
Volume 239.4 Å³ per formula unit, formation energy -95 kcal/mol